Crystal structures (computed, ±0.03 eV/atom)

LiVPO5
Space group P2_1/c (No. 14), 32 atoms in the conventional cell
Cell: a = 5.265 Å, b = 9.443 Å, c = 7.444 Å, β = 110.05 °
Li ×4 at 0.9448 0.6139 0.7674; neighbours 5 O at 1.94–2.43 Å
V ×4 at 0.5264 0.4242 0.8454; neighbours 6 O at 1.65–2.11 Å, 1 V at 2.80 Å
P ×4 at 0.6697 0.1546 0.9594; neighbours 4 O at 1.53–1.55 Å
O ×4 at 0.1569 0.7118 0.9986; neighbours 1 P at 1.53 Å, 1 Li at 1.94 Å, 1 V at 2.11 Å
O ×4 at 0.3901 0.2186 0.8444; neighbours 1 P at 1.55 Å, 1 Li at 1.94 Å, 1 V at 2.07 Å
O ×4 at 0.7035 0.5523 0.9817; neighbours 2 V at 1.65–2.06 Å, 1 Li at 2.43 Å
O ×4 at 0.3154 0.9180 0.8536; neighbours 1 P at 1.53 Å, 1 V at 1.93 Å, 1 Li at 2.29 Å
O ×4 at 0.7581 0.0475 0.8349; neighbours 1 P at 1.55 Å, 1 V at 2.01 Å, 1 Li at 2.06 Å
Volume 86.9 Å³ per formula unit, formation energy -2.516 eV/atom

Li3V2P3O12
Space group P2_1/c (No. 14), 80 atoms in the conventional cell
Cell: a = 8.589 Å, b = 8.538 Å, c = 14.633 Å, β = 125.06 °
Li ×4 at 0.1168 0.5831 0.1943; neighbours 4 O at 1.92–2.12 Å
Li ×4 at 0.1979 0.1870 0.2628; neighbours 4 O at 1.95–2.08 Å
Li ×4 at 0.4765 0.2221 0.1787; neighbours 4 O at 1.94–1.97 Å
V ×4 at 0.1368 0.5288 0.3888; neighbours 6 O at 1.90–2.12 Å
V ×4 at 0.3615 0.5374 0.1095; neighbours 6 O at 1.90–2.06 Å
P ×4 at 0.0452 0.2515 0.0091; neighbours 4 O at 1.52–1.54 Å
P ×4 at 0.4565 0.3963 0.3517; neighbours 4 O at 1.49–1.55 Å
P ×4 at 0.7512 0.3818 0.1478; neighbours 4 O at 1.51–1.55 Å
O ×4 at 0.0300 0.1833 0.1006; neighbours 1 P at 1.53 Å, 1 Li at 1.95 Å, 1 V at 2.02 Å
O ×4 at 0.0337 0.3696 0.4295; neighbours 1 P at 1.52 Å, 1 V at 1.90 Å
O ×4 at 0.0846 0.0001 0.2824; neighbours 1 P at 1.55 Å, 2 Li at 1.97–2.07 Å, 1 V at 2.12 Å
O ×4 at 0.1120 0.6310 0.0644; neighbours 1 P at 1.52 Å, 1 Li at 1.92 Å, 1 V at 2.01 Å
O ×4 at 0.1808 0.7111 0.3191; neighbours 1 P at 1.54 Å, 1 Li at 1.92 Å, 1 V at 2.01 Å
O ×4 at 0.2423 0.3307 0.0696; neighbours 1 P at 1.54 Å, 1 Li at 1.94 Å, 1 V at 1.95 Å
O ×4 at 0.2801 0.3819 0.3544; neighbours 1 P at 1.54 Å, 1 Li at 1.99 Å, 1 V at 2.01 Å
O ×4 at 0.3656 0.5519 0.5415; neighbours 1 P at 1.49 Å, 1 V at 1.96 Å
O ×4 at 0.4740 0.2335 0.3124; neighbours 1 P at 1.54 Å, 2 Li at 1.97–2.08 Å, 1 V at 2.06 Å
O ×4 at 0.5984 0.0193 0.2398; neighbours 1 P at 1.55 Å, 2 Li at 1.95–2.12 Å, 1 V at 2.03 Å
O ×4 at 0.6024 0.4088 0.1721; neighbours 1 P at 1.53 Å, 1 Li at 1.96 Å, 1 V at 2.04 Å
O ×4 at 0.6688 0.4085 0.0257; neighbours 1 P at 1.51 Å, 1 V at 1.90 Å
Volume 219.6 Å³ per formula unit, formation energy -2.642 eV/atom

Li2V2P3O12
Space group P-1 (No. 2), 76 atoms in the conventional cell
Cell: a = 8.465 Å, b = 8.607 Å, c = 11.868 Å, α = 90.02 °, β = 90.14 °, γ = 90.41 °
Li ×2 at 0.2770 0.7737 0.6867; neighbours 4 O at 1.87–1.96 Å
Li ×2 at 0.2212 0.2781 0.8160; neighbours 4 O at 1.88–1.96 Å
Li ×2 at 0.2087 0.2216 0.1820; neighbours 4 O at 1.93–1.99 Å
Li ×2 at 0.2911 0.7199 0.3213; neighbours 4 O at 1.91–1.97 Å
V ×2 at 0.2509 0.9657 0.8841; neighbours 6 O at 1.93–2.02 Å
V ×2 at 0.2460 0.4662 0.6158; neighbours 6 O at 1.92–2.03 Å
V ×2 at 0.2461 0.0368 0.3897; neighbours 6 O at 1.82–1.99 Å
V ×2 at 0.2561 0.5409 0.1142; neighbours 6 O at 1.79–1.97 Å
P ×2 at 0.1013 0.6042 0.8558; neighbours 4 O at 1.52–1.55 Å
P ×2 at 0.3952 0.1046 0.6464; neighbours 4 O at 1.51–1.55 Å
P ×2 at 0.3940 0.3940 0.3535; neighbours 4 O at 1.51–1.55 Å
P ×2 at 0.1072 0.8950 0.1477; neighbours 4 O at 1.51–1.55 Å
P ×2 at 0.0385 0.7517 0.4998; neighbours 4 O at 1.51–1.55 Å
P ×2 at 0.4610 0.2501 0.0019; neighbours 4 O at 1.50–1.56 Å
O ×2 at 0.1480 0.7694 0.8241; neighbours 1 P at 1.52 Å, 1 Li at 1.96 Å, 1 V at 2.02 Å
O ×2 at 0.3416 0.2668 0.6757; neighbours 1 P at 1.51 Å, 1 Li at 1.96 Å, 1 V at 2.03 Å
O ×2 at 0.3271 0.2331 0.3220; neighbours 1 P at 1.54 Å, 1 Li at 1.94 Å, 1 V at 1.99 Å
O ×2 at 0.1738 0.7339 0.1783; neighbours 1 P at 1.54 Å, 1 V at 1.96 Å, 1 Li at 1.97 Å
O ×2 at 0.1353 0.6671 0.5877; neighbours 1 P at 1.51 Å, 1 Li at 1.91 Å, 1 V at 2.00 Å
O ×2 at 0.3682 0.1666 0.9107; neighbours 1 P at 1.51 Å, 1 Li at 1.93 Å, 1 V at 2.01 Å
O ×2 at 0.3457 0.3366 0.0780; neighbours 1 P at 1.53 Å, 1 Li at 1.96 Å, 1 V at 1.97 Å
O ×2 at 0.1574 0.8375 0.4223; neighbours 1 P at 1.55 Å, 1 V at 1.91 Å, 1 Li at 1.94 Å
O ×2 at 0.4259 0.6126 0.6530; neighbours 1 P at 1.53 Å, 1 Li at 1.92 Å, 1 V at 2.02 Å
O ×2 at 0.0729 0.1129 0.8469; neighbours 1 P at 1.53 Å, 1 Li at 1.93 Å, 1 V at 2.02 Å
O ×2 at 0.0794 0.4109 0.1600; neighbours 1 P at 1.55 Å, 1 V at 1.94 Å, 1 Li at 1.99 Å
O ×2 at 0.4255 0.9034 0.3418; neighbours 1 P at 1.53 Å, 1 Li at 1.95 Å, 1 V at 1.99 Å
O ×2 at 0.1454 0.5682 0.9770; neighbours 1 P at 1.52 Å, 1 V at 1.89 Å
O ×2 at 0.3496 0.0645 0.5228; neighbours 1 P at 1.55 Å, 1 V at 1.82 Å
O ×2 at 0.3368 0.4471 0.4673; neighbours 1 P at 1.51 Å, 1 V at 1.93 Å
O ×2 at 0.1659 0.9523 0.0353; neighbours 1 P at 1.51 Å, 1 V at 1.94 Å
O ×2 at 0.4390 0.8539 0.9261; neighbours 1 P at 1.50 Å, 1 V at 1.93 Å
O ×2 at 0.0569 0.3549 0.5749; neighbours 1 P at 1.51 Å, 1 V at 1.92 Å
O ×2 at 0.0614 0.1288 0.4379; neighbours 1 P at 1.53 Å, 1 V at 1.85 Å
O ×2 at 0.4339 0.6290 0.0618; neighbours 1 P at 1.56 Å, 1 V at 1.79 Å
O ×2 at 0.3159 0.9828 0.7212; neighbours 1 P at 1.53 Å, 1 Li at 1.87 Å, 1 V at 2.02 Å
O ×2 at 0.1815 0.4861 0.7783; neighbours 1 P at 1.53 Å, 1 Li at 1.88 Å, 1 V at 2.01 Å
O ×2 at 0.1673 0.0138 0.2365; neighbours 1 P at 1.55 Å, 1 Li at 1.93 Å, 1 V at 1.94 Å
O ×2 at 0.3353 0.5159 0.2673; neighbours 1 P at 1.55 Å, 1 Li at 1.91 Å, 1 V at 1.95 Å
Volume 216.1 Å³ per formula unit, formation energy -2.595 eV/atom